Relaxed crystal structures (computed, ±5 kJ/mol per atom)

ErCu4Au
Space group F-43m (No. 216), 24 atoms in the conventional cell
Cell: a = 7.032 Å
Er ×4 at 0.0000 0.0000 0.5000; neighbours 12 Cu at 2.92 Å, 4 Au at 3.05 Å
Cu ×16 at 0.8758 0.8758 0.1242; neighbours 6 Cu at 2.47–2.50 Å, 3 Au at 2.91 Å, 3 Er at 2.92 Å
Au ×4 at 0.7500 0.2500 0.2500; neighbours 12 Cu at 2.91 Å, 4 Er at 3.05 Å
Volume 86.9 Å³ per formula unit, formation energy -208 kJ/mol
Same arrangement of atoms: YScFe4, DyCo4In, ZrTaCo4, HoCo4In

---

SiO2
Space group P-1 (No. 2), 96 atoms in the conventional cell
Cell: a = 12.183 Å, b = 12.196 Å, c = 16.168 Å, α = 67.96 °, β = 67.92 °, γ = 89.85 °
Si ×2 at 0.8711 0.0699 0.8926; neighbours 4 O at 1.60 Å
Si ×2 at 0.0477 0.2376 0.9002; neighbours 4 O at 1.60 Å
Si ×2 at 0.0550 0.9016 0.8698; neighbours 4 O at 1.59–1.61 Å
Si ×2 at 0.7682 0.9312 0.1228; neighbours 4 O at 1.60–1.62 Å
Si ×2 at 0.8241 0.3902 0.6049; neighbours 4 O at 1.60 Å
Si ×2 at 0.3889 0.5570 0.6139; neighbours 4 O at 1.60 Å
Si ×2 at 0.0090 0.8178 0.5914; neighbours 4 O at 1.60 Å
Si ×2 at 0.4199 0.6050 0.4023; neighbours 4 O at 1.60 Å
Si ×2 at 0.1699 0.0091 0.3832; neighbours 4 O at 1.60 Å
Si ×2 at 0.5873 0.9928 0.6000; neighbours 4 O at 1.60 Å
Si ×2 at 0.5929 0.1853 0.4014; neighbours 4 O at 1.60 Å
Si ×2 at 0.9999 0.4406 0.3872; neighbours 4 O at 1.60 Å
Si ×2 at 0.7461 0.1237 0.7510; neighbours 4 O at 1.60 Å
Si ×2 at 0.1205 0.5034 0.7620; neighbours 4 O at 1.60 Å
Si ×2 at 0.1392 0.7612 0.7334; neighbours 4 O at 1.59–1.62 Å
Si ×2 at 0.4945 0.8741 0.2643; neighbours 4 O at 1.60–1.62 Å
O ×2 at 0.7758 0.1005 0.8441; neighbours 2 Si at 1.60 Å
O ×2 at 0.0700 0.3810 0.8581; neighbours 2 Si at 1.60 Å
O ×2 at 0.0781 0.8235 0.8067; neighbours 2 Si at 1.59 Å
O ×2 at 0.6258 0.8979 0.1807; neighbours 2 Si at 1.60 Å
O ×2 at 0.7997 0.9997 0.0084; neighbours 2 Si at 1.60 Å
O ×2 at 0.9970 0.1865 0.0167; neighbours 2 Si at 1.60 Å
O ×2 at 0.9507 0.1920 0.8693; neighbours 2 Si at 1.62 Å
O ×2 at 0.1720 0.1894 0.8588; neighbours 2 Si at 1.62 Å
O ×2 at 0.9584 0.9869 0.8496; neighbours 2 Si at 1.61 Å
O ×2 at 0.1788 0.9830 0.8409; neighbours 2 Si at 1.61 Å
O ×2 at 0.8986 0.4240 0.4910; neighbours 2 Si at 1.60 Å
O ×2 at 0.3741 0.5596 0.5185; neighbours 2 Si at 1.61 Å
O ×2 at 0.0788 0.8963 0.4763; neighbours 2 Si at 1.61 Å
O ×2 at 0.6056 0.1048 0.5008; neighbours 2 Si at 1.61 Å
O ×2 at 0.8197 0.2503 0.6647; neighbours 2 Si at 1.60 Å
O ×2 at 0.2616 0.5096 0.7049; neighbours 2 Si at 1.60 Å
O ×2 at 0.1003 0.8105 0.6429; neighbours 2 Si at 1.61 Å
O ×2 at 0.4722 0.7458 0.3523; neighbours 2 Si at 1.61 Å
O ×2 at 0.2131 0.9789 0.2884; neighbours 2 Si at 1.60 Å
O ×2 at 0.5177 0.0253 0.6922; neighbours 2 Si at 1.61 Å
O ×2 at 0.7171 0.2060 0.3096; neighbours 2 Si at 1.61 Å
O ×2 at 0.9470 0.4954 0.3062; neighbours 2 Si at 1.60 Å
O ×2 at 0.6904 0.4188 0.6233; neighbours 2 Si at 1.60 Å
O ×2 at 0.4410 0.6888 0.5954; neighbours 2 Si at 1.60 Å
O ×2 at 0.9598 0.6857 0.6089; neighbours 2 Si at 1.60 Å
O ×2 at 0.2835 0.0392 0.4031; neighbours 2 Si at 1.61 Å
O ×2 at 0.8848 0.4682 0.6414; neighbours 2 Si at 1.60 Å
O ×2 at 0.4789 0.4672 0.6387; neighbours 2 Si at 1.60 Å
O ×2 at 0.8962 0.8761 0.6370; neighbours 2 Si at 1.60 Å
O ×2 at 0.5119 0.8779 0.6102; neighbours 2 Si at 1.60 Å
O ×2 at 0.6038 0.1226 0.7810; neighbours 2 Si at 1.61 Å
O ×2 at 0.0984 0.6176 0.7904; neighbours 2 Si at 1.61 Å
Volume 63.6 Å³ per formula unit, formation energy -911 kJ/mol

---

Na10Zn3Zr5P12O48
Space group P1 (No. 1), 234 atoms in the conventional cell
Cell: a = 8.909 Å, b = 15.399 Å, c = 21.946 Å, α = 90.02 °, β = 90.06 °, γ = 90.03 °
Na: neighbours 6 to 9 O at 2.26–3.05 Å
Zr: neighbours 6 O at 2.00–2.17 Å
Zn: neighbours 6 O at 1.97–2.32 Å
P: neighbours 4 O at 1.49–1.58 Å
O: neighbours 1 P at 1.49–1.58 Å, 0 to 1 Zr at 2.00–2.17 Å, 0 to 1 Zn at 1.97–2.32 Å, 0 to 3 Na at 2.26–3.05 Å
Volume 1003.5 Å³ per formula unit, formation energy -20862 kJ/mol

---

TiAu2Al
Space group Fm-3m (No. 225), 16 atoms in the conventional cell
Cell: a = 6.377 Å
Ti ×4 at 0.5000 0.0000 0.0000; neighbours 8 Au at 2.76 Å, 6 Al at 3.19 Å
Al ×4 at 0.5000 0.5000 0.0000; neighbours 8 Au at 2.76 Å, 6 Ti at 3.19 Å
Au ×8 at 0.2500 0.2500 0.2500; neighbours 4 Ti at 2.76 Å, 4 Al at 2.76 Å, 6 Au at 3.19 Å
Volume 64.8 Å³ per formula unit, formation energy -168 kJ/mol
Same arrangement of atoms: Er2PtAg, LiPt2Zn, HfAu2Al, ZrRu2Ga

---

OsC4O4
Space group P2_1/c (No. 14), 108 atoms in the conventional cell
Cell: a = 11.367 Å, b = 9.017 Å, c = 18.273 Å, β = 96.76 °
Os ×4 at 0.6984 0.1388 0.3016; neighbours 4 C at 1.92–1.95 Å
Os ×4 at 0.7700 0.1799 0.4546; neighbours 3 C at 1.84–1.94 Å, 1 O at 2.32 Å
Os ×4 at 0.7950 0.4117 0.3575; neighbours 3 C at 1.83–1.94 Å, 1 O at 2.34 Å
C ×4 at 0.6482 0.2164 0.2051; neighbours 1 O at 1.15 Å, 1 Os at 1.92 Å
C ×4 at 0.6685 0.9290 0.2962; neighbours 1 O at 1.15 Å, 1 Os at 1.92 Å
C ×4 at 0.5427 0.1630 0.3349; neighbours 1 O at 1.14 Å, 1 Os at 1.95 Å
C ×4 at 0.8585 0.1152 0.2764; neighbours 1 O at 1.14 Å, 1 Os at 1.94 Å
C ×4 at 0.8376 0.2736 0.5435; neighbours 1 O at 1.15 Å, 1 Os at 1.91 Å
C ×4 at 0.9116 0.1012 0.4339; neighbours 1 O at 1.15 Å, 1 Os at 1.84 Å
C ×4 at 0.7239 0.9924 0.4947; neighbours 1 O at 1.14 Å, 1 Os at 1.94 Å
C ×4 at 0.8521 0.5587 0.4287; neighbours 1 O at 1.15 Å, 1 Os at 1.92 Å
C ×4 at 0.7991 0.5113 0.2635; neighbours 1 O at 1.14 Å, 1 Os at 1.94 Å
C ×4 at 0.6392 0.4639 0.3575; neighbours 1 O at 1.15 Å, 1 Os at 1.83 Å
C ×4 at 0.5082 0.3282 0.4996; neighbours 1 O at 1.13 Å
C ×4 at 0.0944 0.3495 0.3555; neighbours 1 O at 1.13 Å
O ×4 at 0.6190 0.2689 0.1488; neighbours 1 C at 1.15 Å
O ×4 at 0.6516 0.8037 0.2936; neighbours 1 C at 1.15 Å
O ×4 at 0.4494 0.1684 0.3522; neighbours 1 C at 1.14 Å
O ×4 at 0.9502 0.0976 0.2579; neighbours 1 C at 1.14 Å
O ×4 at 0.8835 0.3269 0.5963; neighbours 1 C at 1.15 Å
O ×4 at 0.0011 0.0509 0.4228; neighbours 1 C at 1.15 Å
O ×4 at 0.7010 0.8801 0.5184; neighbours 1 C at 1.14 Å
O ×4 at 0.8796 0.6473 0.4725; neighbours 1 C at 1.15 Å
O ×4 at 0.7939 0.5659 0.2068; neighbours 1 C at 1.14 Å
O ×4 at 0.5417 0.5003 0.3568; neighbours 1 C at 1.15 Å
O ×4 at 0.5910 0.2772 0.4811; neighbours 1 C at 1.13 Å, 1 Os at 2.32 Å
O ×4 at 0.9945 0.3523 0.3549; neighbours 1 C at 1.13 Å, 1 Os at 2.34 Å
Volume 155.0 Å³ per formula unit, formation energy -508 kJ/mol

---

V9O22
Space group P1 (No. 1), 62 atoms in the conventional cell
Cell: a = 5.502 Å, b = 9.504 Å, c = 13.856 Å, α = 90.06 °, β = 90.17 °, γ = 90.06 °
V: neighbours 4 to 6 O at 1.57–2.39 Å
O: neighbours 1 to 3 V at 1.57–2.39 Å
Volume 362.3 Å³ per formula unit, formation energy -6789 kJ/mol

---

Sn
Space group Fd-3m (No. 227), 8 atoms in the conventional cell, origin choice 2
Cell: a = 6.474 Å
Sn ×8 at 0.6250 0.6250 0.1250; neighbours 4 Sn at 2.80 Å
Volume 33.9 Å³ per formula unit, formation energy 0 kJ/mol
Same arrangement of atoms: Si, Pb, Ge

---

CaVO3
Space group Pm-3m (No. 221), 5 atoms in the conventional cell
Cell: a = 3.766 Å
Ca ×1 at 0.0000 0.0000 0.0000; neighbours 12 O at 2.66 Å
V ×1 at 0.5000 0.5000 0.5000; neighbours 6 O at 1.88 Å
O ×3 at 0.5000 0.5000 0.0000; neighbours 2 V at 1.88 Å, 4 Ca at 2.66 Å
Volume 53.4 Å³ per formula unit, formation energy -1418 kJ/mol
Same arrangement of atoms: RbDyO3, SrRuO3, ErTaO3, CsYbF3

TaFeTe3
Space group P2_1/m (No. 11), 10 atoms in the conventional cell
Cell: a = 7.482 Å, b = 3.555 Å, c = 10.034 Å, β = 109.96 °
Ta ×2; neighbours 6 Te at 2.74–2.89 Å, 2 Fe at 2.82 Å, 2 Ta at 3.55 Å
Fe ×2; neighbours 4 Te at 2.58–2.64 Å, 2 Fe at 2.63 Å, 2 Ta at 2.82 Å
Te ×2; neighbours 3 Ta at 2.83–2.89 Å
Te ×2; neighbours 3 Fe at 2.59–2.64 Å, 1 Ta at 2.77 Å
Te ×2; neighbours 1 Fe at 2.58 Å, 2 Ta at 2.74 Å
Volume 125.4 Å³ per formula unit, formation energy -155 kJ/mol

CsI
Space group Pmmn (No. 59), 4 atoms in the conventional cell
Cell: a = 5.400 Å, b = 7.621 Å, c = 5.380 Å
Cs ×2; neighbours 6 I at 3.81 Å
I ×2; neighbours 6 Cs at 3.81 Å
Volume 110.7 Å³ per formula unit, formation energy -344 kJ/mol

WTe2
Space group P6_3/mmc (No. 194), 6 atoms in the conventional cell
Cell: a = 3.510 Å, c = 14.014 Å
Te ×4; neighbours 3 W at 2.72 Å
W ×2; neighbours 6 Te at 2.72 Å, 6 W at 3.51 Å
Volume 74.8 Å³ per formula unit, formation energy -39 kJ/mol
Same arrangement of atoms: MoTe2

PtN4Br6
Space group F222 (No. 22), 44 atoms in the conventional cell
Cell: a = 10.035 Å, b = 10.895 Å, c = 11.164 Å
Pt ×4; neighbours 2 N at 1.98 Å, 4 Br at 2.46 Å
Br ×8; neighbours 1 Pt at 2.48 Å
Br ×8; neighbours 2 N at 1.89 Å, 1 Br at 2.73 Å
Br ×8; neighbours 1 Pt at 2.46 Å
N ×8; neighbours 1 Pt at 1.98 Å
N ×8; neighbours 2 Br at 1.89 Å
Volume 305.1 Å³ per formula unit, formation energy 1637 kJ/mol

KNiTeO6
Space group P1 (No. 1), 9 atoms in the conventional cell
Cell: a = 4.889 Å, b = 5.021 Å, c = 5.987 Å, α = 89.99 °, β = 88.88 °, γ = 61.72 °
K ×1; neighbours 7 O at 2.67–3.48 Å
Ni ×1; neighbours 6 O at 1.82–1.90 Å
Te ×1; neighbours 6 O at 1.90–2.03 Å
O ×1; neighbours 1 Ni at 1.89 Å, 1 Te at 1.92 Å, 1 K at 2.71 Å
O ×1; neighbours 1 Ni at 1.82 Å, 1 Te at 2.03 Å, 1 K at 2.74 Å
O ×1; neighbours 1 Ni at 1.90 Å, 1 Te at 1.90 Å, 1 K at 2.70 Å
O ×1; neighbours 1 Ni at 1.87 Å, 1 Te at 1.91 Å, 1 K at 2.68 Å
O ×1; neighbours 1 Ni at 1.86 Å, 1 Te at 1.92 Å, 1 K at 2.67 Å
O ×1; neighbours 1 Ni at 1.87 Å, 1 Te at 1.90 Å, 2 K at 2.68–3.48 Å
Volume 129.4 Å³ per formula unit, formation energy -861 kJ/mol

CrN2
Space group C2/m (No. 12), 24 atoms in the conventional cell
Cell: a = 5.847 Å, b = 9.009 Å, c = 7.394 Å, β = 91.52 °
Cr ×8; neighbours 4 N at 1.71–1.92 Å
N ×4; neighbours 1 N at 1.27 Å, 2 Cr at 1.87 Å
N ×4; neighbours 1 N at 1.27 Å, 2 Cr at 1.92 Å
N ×8; neighbours 2 Cr at 1.71 Å
Volume 48.7 Å³ per formula unit, formation energy 114 kJ/mol